Lowest-energy products of mixtures of solids, 0 K (computed, machine-learned potential)

3 AlCl3 + HoCl3 = HoAl3Cl12
Formation energies (kJ/mol): AlCl3 -711; HoCl3 -967; HoAl3Cl12 -3116.
ΔE = 1×(-3116) − 3×(-711) − 1×(-967) = -16 ± 11 kJ/mol

UCl6 + SnCl4: no products of lower energy found

Ca3N2 + 2 Pr = 3 Ca + 2 PrN
Formation energies (kJ/mol): Ca3N2 -407; Pr 0; Ca 0; PrN -297.
ΔE = 3×(0) + 2×(-297) − 1×(-407) − 2×(0) = -187 ± 60 kJ/mol

Y2Te3 + 3 Ca = 2 Y + 3 CaTe
Formation energies (kJ/mol): Y2Te3 -811.8; Ca 0.0; Y 0.0; CaTe -365.5.
ΔE = 2×(0.0) + 3×(-365.5) − 1×(-811.8) − 3×(0.0) ≈ -285 ± 30 kJ/mol

Tl2O3 + 3 Sr = 2 Tl + 3 SrO
Formation energies (kJ/mol): Tl2O3 -409.0; Sr 0.0; Tl 0.0; SrO -593.2.
ΔE = 2×(0.0) + 3×(-593.2) − 1×(-409.0) − 3×(0.0) ≈ -1371 ± 15 kJ/mol

Cr2Se3 + Dy2Se3: no products of lower energy found